# Relaxed crystal structures (calculated, ±0.05 eV/atom)

### CH6FN
Space group Pbcm (No. 57), 36 atoms in the conventional cell
Cell: a = 9.035 Å, b = 5.500 Å, c = 5.284 Å
H ×4 at 0.1569 0.7373 0.2500; neighbours 1 N at 1.05 Å
H ×8 at 0.1275 0.4783 0.4116; neighbours 1 N at 1.03 Å
H ×4 at 0.3444 0.2923 0.2500; neighbours 1 C at 1.09 Å
H ×8 at 0.3844 0.5646 0.0816; neighbours 1 C at 1.09 Å
C ×4 at 0.3331 0.4889 0.2500; neighbours 3 H at 1.09 Å, 1 N at 1.47 Å
N ×4 at 0.1746 0.5479 0.2500; neighbours 3 H at 1.03–1.05 Å, 1 C at 1.47 Å
F ×4 at 0.8611 0.5217 0.2500
Volume 65.6 Å³ per formula unit, formation energy −0.593 eV/atom

### C3H13F4N
Space group P-1 (No. 2), 84 atoms in the conventional cell
Cell: a = 7.483 Å, b = 9.206 Å, c = 10.464 Å, α = 102.72 °, β = 92.76 °, γ = 91.59 °
H ×2 at 0.7526 0.7348 0.8789; neighbours 1 N at 1.02 Å
H ×2 at 0.7862 0.4270 0.8777; neighbours 1 F at 0.97 Å
H ×2 at 0.9443 0.2455 0.9462; neighbours 1 F at 0.97 Å
H ×2 at 0.5924 0.2744 0.9673; neighbours 1 F at 0.97 Å
H ×2 at 0.7358 0.7798 0.1989; neighbours 1 N at 1.02 Å
H ×2 at 0.7301 0.0843 0.3145; neighbours 1 F at 0.97 Å
H ×2 at 0.7485 0.0943 0.5290; neighbours 1 F at 0.97 Å
H ×2 at 0.7537 0.3472 0.4631; neighbours 1 F at 0.97 Å
H ×2 at 0.5824 0.9576 0.9125; neighbours 1 C at 1.08 Å
H ×2 at 0.7242 0.0214 0.8028; neighbours 1 C at 1.08 Å
H ×2 at 0.8160 0.9887 0.9548; neighbours 1 C at 1.08 Å
H ×2 at 0.6293 0.6222 0.6631; neighbours 1 C at 1.09 Å
H ×2 at 0.5862 0.8062 0.6425; neighbours 1 C at 1.09 Å
H ×2 at 0.4765 0.7349 0.7641; neighbours 1 C at 1.08 Å
H ×2 at 0.0265 0.8311 0.8202; neighbours 1 C at 1.09 Å
H ×2 at 0.9154 0.8526 0.6719; neighbours 1 C at 1.09 Å
H ×2 at 0.9408 0.6703 0.7019; neighbours 1 C at 1.09 Å
H ×2 at 0.0174 0.7338 0.2920; neighbours 1 C at 1.08 Å
H ×2 at 0.9041 0.6697 0.4163; neighbours 1 C at 1.09 Å
H ×2 at 0.8946 0.8603 0.4059; neighbours 1 C at 1.08 Å
H ×2 at 0.5757 0.8437 0.3943; neighbours 1 C at 1.08 Å
H ×2 at 0.5723 0.6508 0.4000; neighbours 1 C at 1.09 Å
H ×2 at 0.4572 0.7095 0.2681; neighbours 1 C at 1.09 Å
H ×2 at 0.6209 0.5299 0.1194; neighbours 1 C at 1.08 Å
H ×2 at 0.7483 0.4802 0.2512; neighbours 1 C at 1.09 Å
H ×2 at 0.8588 0.5438 0.1253; neighbours 1 C at 1.08 Å
C ×2 at 0.7151 0.9536 0.8752; neighbours 3 H at 1.08 Å, 1 N at 1.49 Å
C ×2 at 0.5984 0.7346 0.7121; neighbours 3 H at 1.08 Å, 1 N at 1.48 Å
C ×2 at 0.9209 0.7866 0.7460; neighbours 3 H at 1.09 Å, 1 N at 1.48 Å
C ×2 at 0.9009 0.7463 0.3507; neighbours 3 H at 1.08 Å, 1 N at 1.49 Å
C ×2 at 0.5732 0.7301 0.3368; neighbours 3 H at 1.08 Å, 1 N at 1.48 Å
C ×2 at 0.7416 0.5538 0.1831; neighbours 3 H at 1.08 Å, 1 N at 1.48 Å
N ×2 at 0.7470 0.7971 0.8092; neighbours 1 H at 1.02 Å, 3 C at 1.48 Å
N ×2 at 0.7375 0.7086 0.2617; neighbours 1 H at 1.02 Å, 3 C at 1.48 Å
F ×2 at 0.7720 0.3048 0.9398
F ×2 at 0.7986 0.5065 0.8314; neighbours 1 H at 0.97 Å
F ×2 at 0.0643 0.2086 0.9468; neighbours 1 H at 0.97 Å
F ×2 at 0.4671 0.2606 0.9825; neighbours 1 H at 0.97 Å
F ×2 at 0.7658 0.1872 0.4392
F ×2 at 0.7068 0.0118 0.2329; neighbours 1 H at 0.97 Å
F ×2 at 0.7370 0.0238 0.5852; neighbours 1 H at 0.97 Å
F ×2 at 0.7437 0.4536 0.4749; neighbours 1 H at 0.97 Å
Volume 175.4 Å³ per formula unit, formation energy −0.792 eV/atom

### CH6FN
Space group R3m (No. 160), 27 atoms in the conventional cell
Cell: a = 4.420 Å, c = 13.187 Å
H ×9 at 0.4100 0.2050 0.9779; neighbours 1 N at 1.04 Å
H ×9 at 0.5330 0.4670 0.8114; neighbours 1 C at 1.09 Å
C ×3 at 0.6667 0.3333 0.8394; neighbours 3 H at 1.09 Å, 1 N at 1.48 Å
N ×3 at 0.6667 0.3333 0.9514; neighbours 3 H at 1.04 Å, 1 C at 1.48 Å
F ×3 at 0.3333 0.6667 0.6731
Volume 74.4 Å³ per formula unit, formation energy −0.614 eV/atom

### C5HF8N3O2
Space group P2_1/c (No. 14), 76 atoms in the conventional cell
Cell: a = 10.165 Å, b = 6.769 Å, c = 13.467 Å, β = 107.93 °
H ×4 at 0.0049 0.3768 0.4247; neighbours 1 N at 1.03 Å
C ×4 at 0.2979 0.5609 0.3259; neighbours 2 F at 1.34 Å, 2 N at 1.43 Å
C ×4 at 0.1007 0.3304 0.3135; neighbours 1 O at 1.20 Å, 2 N at 1.37–1.40 Å
C ×4 at 0.1549 0.5846 0.4470; neighbours 1 O at 1.21 Å, 2 N at 1.36–1.39 Å
C ×4 at 0.3298 0.8290 0.4562; neighbours 3 F at 1.32 Å, 1 N at 1.45 Å
C ×4 at 0.2358 0.2933 0.1958; neighbours 3 F at 1.32 Å, 1 N at 1.44 Å
N ×4 at 0.2578 0.6528 0.4078; neighbours 3 C at 1.39–1.45 Å
N ×4 at 0.2160 0.3902 0.2856; neighbours 3 C at 1.40–1.44 Å
N ×4 at 0.0877 0.4186 0.4013; neighbours 1 H at 1.03 Å, 2 C at 1.36 Å
O ×4 at 0.1291 0.6687 0.5182; neighbours 1 C at 1.21 Å
O ×4 at 0.0224 0.2048 0.2662; neighbours 1 C at 1.20 Å
F ×4 at 0.2889 0.6902 0.2487; neighbours 1 C at 1.34 Å
F ×4 at 0.4323 0.5087 0.3629; neighbours 1 C at 1.35 Å
F ×4 at 0.3517 0.3543 0.1809; neighbours 1 C at 1.32 Å
F ×4 at 0.2441 0.0997 0.2100; neighbours 1 C at 1.32 Å
F ×4 at 0.1324 0.3309 0.1099; neighbours 1 C at 1.33 Å
F ×4 at 0.2438 0.9810 0.4429; neighbours 1 C at 1.33 Å
F ×4 at 0.4270 0.8743 0.4136; neighbours 1 C at 1.32 Å
F ×4 at 0.3887 0.8021 0.5572; neighbours 1 C at 1.32 Å
Volume 220.4 Å³ per formula unit, formation energy −1.198 eV/atom

### OsH12C4NO3F3
Space group C2/c (No. 15), 192 atoms in the conventional cell
Cell: a = 16.031 Å, b = 13.385 Å, c = 11.138 Å, β = 133.75 °
H ×8 at 0.4967 0.8223 0.8832; neighbours 1 C at 1.09 Å
H ×8 at 0.3855 0.7293 0.7817; neighbours 1 C at 1.09 Å
H ×8 at 0.3777 0.8263 0.6637; neighbours 1 C at 1.09 Å
H ×8 at 0.4821 0.3943 0.5959; neighbours 1 C at 1.09 Å
H ×8 at 0.5926 0.3025 0.6812; neighbours 1 C at 1.09 Å
H ×8 at 0.1146 0.8997 0.8101; neighbours 1 C at 1.09 Å
H ×8 at 0.1559 0.7715 0.0003; neighbours 1 C at 1.09 Å
H ×8 at 0.6308 0.1779 0.8633; neighbours 1 C at 1.09 Å
H ×8 at 0.5522 0.1748 0.9223; neighbours 1 C at 1.09 Å
H ×8 at 0.8586 0.1987 0.4926; neighbours 1 C at 1.09 Å
H ×8 at 0.3700 0.6040 0.6172; neighbours 1 C at 1.09 Å
H ×8 at 0.9657 0.1031 0.5868; neighbours 1 C at 1.09 Å
Os ×8 at 0.3009 0.0337 0.8005; neighbours 3 O at 1.71 Å, 3 F at 1.95–1.97 Å
C ×8 at 0.4348 0.7776 0.7713; neighbours 3 H at 1.09 Å, 1 N at 1.49 Å
C ×8 at 0.5512 0.3510 0.7054; neighbours 3 H at 1.09 Å, 1 N at 1.49 Å
C ×8 at 0.5920 0.2230 0.8953; neighbours 3 H at 1.09 Å, 1 N at 1.49 Å
C ×8 at 0.9168 0.1499 0.5997; neighbours 3 H at 1.09 Å, 1 N at 1.49 Å
N ×4 at 0.0000 0.2138 0.7500; neighbours 4 C at 1.49 Å
N ×4 at 0.5000 0.2867 0.7500; neighbours 4 C at 1.49 Å
O ×8 at 0.4279 0.0429 0.8496; neighbours 1 Os at 1.71 Å
O ×8 at 0.2725 0.9090 0.7609; neighbours 1 Os at 1.71 Å
O ×8 at 0.3468 0.0428 0.9914; neighbours 1 Os at 1.71 Å
F ×8 at 0.2928 0.1810 0.7907; neighbours 1 Os at 1.97 Å
F ×8 at 0.1425 0.0549 0.6983; neighbours 1 Os at 1.96 Å
F ×8 at 0.2201 0.0567 0.5689; neighbours 1 Os at 1.95 Å
Volume 215.8 Å³ per formula unit, formation energy −0.575 eV/atom

### OsH12C4NO4F
Space group Aem2 (No. 39), 92 atoms in the conventional cell
Cell: a = 6.991 Å, b = 11.375 Å, c = 10.679 Å
H ×8 at 0.2906 0.5082 0.5758; neighbours 1 C at 1.09 Å
H ×8 at 0.4260 0.8741 0.0704; neighbours 1 C at 1.09 Å
H ×8 at 0.2462 0.9029 0.9550; neighbours 1 C at 1.09 Å
H ×8 at 0.3389 0.1541 0.9175; neighbours 1 C at 1.09 Å
H ×8 at 0.2967 0.5466 0.2993; neighbours 1 C at 1.09 Å
H ×8 at 0.5120 0.6318 0.2961; neighbours 1 C at 1.09 Å
Os ×4 at 0.9459 0.7500 0.1664; neighbours 4 O at 1.72 Å, 1 F at 2.10 Å
C ×8 at 0.3543 0.9417 0.0157; neighbours 3 H at 1.09 Å, 1 N at 1.49 Å
C ×8 at 0.4051 0.5902 0.3555; neighbours 3 H at 1.09 Å, 1 N at 1.49 Å
N ×4 at 0.5000 0.5000 0.4351; neighbours 4 C at 1.49 Å
O ×4 at 0.1871 0.7500 0.1984; neighbours 1 Os at 1.72 Å
O ×4 at 0.9553 0.7500 0.0053; neighbours 1 Os at 1.72 Å
O ×8 at 0.8816 0.6205 0.2380; neighbours 1 Os at 1.72 Å
F ×4 at 0.6516 0.7500 0.1264; neighbours 1 Os at 2.10 Å
Volume 212.3 Å³ per formula unit, formation energy −0.449 eV/atom

### C3H12FN6O5P
Space group P1 (No. 1), 56 atoms in the conventional cell
Cell: a = 6.723 Å, b = 8.288 Å, c = 9.352 Å, α = 101.10 °, β = 90.94 °, γ = 99.13 °
P ×1 at 0.4497 0.8640 0.2567; neighbours 3 O at 1.49–1.57 Å, 1 F at 1.56 Å
P ×1 at 0.5920 0.8819 0.7150; neighbours 3 O at 1.50–1.52 Å, 1 F at 1.60 Å
H ×1 at 0.3636 0.8072 0.4656; neighbours 1 O at 1.02 Å
H ×1 at 0.6925 0.4766 0.9737; neighbours 1 N at 1.01 Å
H ×1 at 0.6166 0.2610 0.9462; neighbours 1 N at 1.01 Å
H ×1 at 0.2054 0.4657 0.9984; neighbours 1 N at 1.01 Å
H ×1 at 0.0151 0.5948 0.9993; neighbours 1 N at 1.01 Å
H ×1 at 0.8469 0.0983 0.9317; neighbours 1 N at 1.03 Å
H ×1 at 0.3188 0.9709 0.9352; neighbours 1 N at 1.01 Å
H ×1 at 0.0579 0.9110 0.9515; neighbours 1 N at 1.01 Å
H ×1 at 0.9991 0.5616 0.3277; neighbours 1 N at 1.01 Å
H ×1 at 0.7993 0.6769 0.3147; neighbours 1 N at 1.02 Å
H ×1 at 0.4702 0.5477 0.3254; neighbours 1 N at 1.01 Å
H ×1 at 0.4176 0.3344 0.3001; neighbours 1 N at 1.01 Å
H ×1 at 0.6556 0.1839 0.3015; neighbours 1 N at 1.03 Å
H ×1 at 0.1340 0.0678 0.2979; neighbours 1 N at 1.02 Å
H ×1 at 0.8703 0.9989 0.2810; neighbours 1 N at 1.02 Å
H ×1 at 0.0461 0.1803 0.6263; neighbours 1 N at 1.01 Å
H ×1 at 0.2445 0.0597 0.6210; neighbours 1 N at 1.02 Å
H ×1 at 0.5643 0.1827 0.6200; neighbours 1 N at 1.01 Å
H ×1 at 0.6334 0.3957 0.6478; neighbours 1 N at 1.01 Å
H ×1 at 0.3961 0.5576 0.6691; neighbours 1 N at 1.03 Å
H ×1 at 0.1820 0.7425 0.6651; neighbours 1 N at 1.02 Å
H ×1 at 0.9200 0.6785 0.6702; neighbours 1 N at 1.01 Å
H ×1 at 0.7540 0.7787 0.0622; neighbours 1 O at 0.98 Å
H ×1 at 0.7453 0.7293 0.8909; neighbours 1 O at 0.98 Å
C ×1 at 0.9208 0.3488 0.9725; neighbours 3 N at 1.32–1.36 Å
C ×1 at 0.1647 0.1594 0.9558; neighbours 1 O at 1.23 Å, 2 N at 1.33–1.40 Å
C ×1 at 0.7178 0.4332 0.3152; neighbours 3 N at 1.32–1.36 Å
C ×1 at 0.9716 0.2520 0.3094; neighbours 1 O at 1.23 Å, 2 N at 1.33–1.40 Å
C ×1 at 0.3281 0.3058 0.6376; neighbours 3 N at 1.31–1.36 Å
C ×1 at 0.0795 0.4921 0.6560; neighbours 1 O at 1.23 Å, 2 N at 1.33–1.39 Å
N ×1 at 0.7275 0.3618 0.9676; neighbours 2 H at 1.01 Å, 1 C at 1.32 Å
N ×1 at 0.0603 0.4829 0.9935; neighbours 2 H at 1.01 Å, 1 C at 1.32 Å
N ×1 at 0.9681 0.1937 0.9592; neighbours 1 H at 1.03 Å, 2 C at 1.36–1.40 Å
N ×1 at 0.1768 0.9978 0.9379; neighbours 2 H at 1.01 Å, 1 C at 1.33 Å
N ×1 at 0.8507 0.5709 0.3260; neighbours 2 H at 1.01 Å, 1 C at 1.32 Å
N ×1 at 0.5225 0.4383 0.3123; neighbours 2 H at 1.01 Å, 1 C at 1.32 Å
N ×1 at 0.7728 0.2812 0.3067; neighbours 1 H at 1.03 Å, 2 C at 1.36–1.40 Å
N ×1 at 0.9909 0.0925 0.2963; neighbours 2 H at 1.02 Å, 1 C at 1.33 Å
N ×1 at 0.1935 0.1695 0.6244; neighbours 2 H at 1.01 Å, 1 C at 1.31 Å
N ×1 at 0.5224 0.2958 0.6337; neighbours 2 H at 1.01 Å, 1 C at 1.32 Å
N ×1 at 0.2771 0.4603 0.6553; neighbours 1 H at 1.03 Å, 2 C at 1.36–1.39 Å
N ×1 at 0.0625 0.6526 0.6716; neighbours 2 H at 1.01 Å, 1 C at 1.33 Å
O ×1 at 0.3328 0.7549 0.3582; neighbours 1 H at 1.02 Å, 1 P at 1.57 Å
O ×1 at 0.4221 0.0413 0.2929; neighbours 1 P at 1.49 Å
O ×1 at 0.6600 0.8281 0.2386; neighbours 1 P at 1.50 Å
O ×1 at 0.4054 0.8912 0.6246; neighbours 1 P at 1.52 Å
O ×1 at 0.6291 0.7057 0.7096; neighbours 1 P at 1.51 Å
O ×1 at 0.6087 0.9894 0.8644; neighbours 1 P at 1.50 Å
O ×1 at 0.3129 0.2703 0.9658; neighbours 1 C at 1.23 Å
O ×1 at 0.1157 0.3668 0.3227; neighbours 1 C at 1.23 Å
O ×1 at 0.9333 0.3792 0.6455; neighbours 1 C at 1.23 Å
O ×1 at 0.8276 0.7331 0.9790; neighbours 2 H at 0.98 Å
F ×1 at 0.3302 0.7791 0.1095; neighbours 1 P at 1.56 Å
F ×1 at 0.7727 0.9640 0.6301; neighbours 1 P at 1.60 Å
Volume 252.1 Å³ per formula unit, formation energy −0.826 eV/atom

### C3H10FN2O4P
Space group P2_1/c (No. 14), 84 atoms in the conventional cell
Cell: a = 5.373 Å, b = 17.489 Å, c = 8.208 Å, β = 99.68 °
P ×4 at 0.0362 0.5677 0.3018; neighbours 3 O at 1.49–1.56 Å, 1 F at 1.56 Å
H ×4 at 0.7812 0.7122 0.7307; neighbours 1 C at 1.09 Å
H ×4 at 0.2437 0.4957 0.5938; neighbours 1 O at 1.00 Å
H ×4 at 0.5916 0.9388 0.4754; neighbours 1 C at 1.08 Å
H ×4 at 0.5733 0.1057 0.7046; neighbours 1 C at 1.09 Å
H ×4 at 0.8304 0.2097 0.2008; neighbours 1 O at 1.02 Å
H ×4 at 0.7214 0.0946 0.5286; neighbours 1 C at 1.09 Å
H ×4 at 0.4425 0.8586 0.9746; neighbours 1 N at 1.02 Å
H ×4 at 0.9402 0.7081 0.5584; neighbours 1 C at 1.09 Å
H ×4 at 0.1721 0.1233 0.8618; neighbours 1 C at 1.08 Å
H ×4 at 0.7284 0.8234 0.5772; neighbours 1 N at 1.02 Å
C ×4 at 0.5481 0.2438 0.5506; neighbours 1 O at 1.31 Å, 2 N at 1.32 Å
C ×4 at 0.7879 0.8166 0.1138; neighbours 3 H at 1.08 Å, 1 N at 1.45 Å
C ×4 at 0.5430 0.1056 0.5702; neighbours 3 H at 1.08 Å, 1 N at 1.46 Å
N ×4 at 0.4362 0.1782 0.5050; neighbours 1 H at 1.02 Å, 2 C at 1.32–1.46 Å
N ×4 at 0.5490 0.8105 0.0023; neighbours 1 H at 1.02 Å, 2 C at 1.32–1.45 Å
O ×4 at 0.2374 0.0453 0.1780; neighbours 1 H at 1.00 Å, 1 P at 1.56 Å
O ×4 at 0.2390 0.7393 0.8464; neighbours 1 H at 1.02 Å, 1 C at 1.31 Å
O ×4 at 0.0286 0.8578 0.7116; neighbours 1 P at 1.49 Å
O ×4 at 0.2223 0.5615 0.4580; neighbours 1 P at 1.49 Å
F ×4 at 0.8948 0.4952 0.8181; neighbours 1 P at 1.56 Å
Volume 190.1 Å³ per formula unit, formation energy −0.885 eV/atom